Relaxed crystal structure (computed, from a machine-learned potential, ±0.05 eV/atom)

Zn3CrN3
Space group Cmcm (No. 63), 28 atoms in the conventional cell
Cell: a = 6.653 Å, b = 11.445 Å, c = 4.404 Å
Zn ×8 at 0.2653 0.4097 0.2500; neighbours 4 N at 2.03–2.20 Å
Zn ×4 at 0.5000 0.1773 0.2500; neighbours 4 N at 2.06–2.20 Å
Cr ×4 at 0.5000 0.3363 0.7500; neighbours 3 N at 1.76–1.81 Å
N ×8 at 0.2690 0.4110 0.7500; neighbours 1 Cr at 1.76 Å, 4 Zn at 2.05–2.20 Å
N ×4 at 0.5000 0.1786 0.7500; neighbours 1 Cr at 1.81 Å, 4 Zn at 2.03–2.20 Å
Volume 83.8 Å³ per formula unit, formation energy 0.021 eV/atom